Relaxed crystal structures (calculated, from a machine-learned potential, ±0.05 eV/atom)

Ca2Ni21B6
Space group Fm-3m (No. 225), 116 atoms in the conventional cell
Cell: a = 10.612 Å
Ca ×8 at 0.7500 0.7500 0.2500
Ni ×48 at 0.1678 0.6678 0.0000
Ni ×32 at 0.8880 0.8880 0.1120
Ni ×4 at 0.0000 0.5000 0.0000
B ×24 at 0.0000 0.0000 0.2285
Volume 298.8 Å³ per formula unit, formation energy -0.217 eV/atom
Same arrangement of atoms: Cr21Fe2C6, Ni21B6Ge2, V2Co21B6, V2Ni21B6

Ca3Ni7B2
Space group R-3m (No. 166), 36 atoms in the conventional cell
Cell: a = 5.132 Å, c = 21.314 Å
Ca ×6 at 0.6667 0.3333 0.9780
Ca ×3 at 0.6667 0.3333 0.8333
Ni ×18 at 0.1631 0.8369 0.8980
Ni ×3 at 0.3333 0.6667 0.6667
B ×6 at 0.0000 0.0000 0.8310
Volume 162.1 Å³ per formula unit, formation energy -0.281 eV/atom

Ca5Ni15B4
Space group P6_3/mmc (No. 194), 48 atoms in the conventional cell
Cell: a = 5.079 Å, c = 27.832 Å
Ca ×2 at 0.3333 0.6667 0.2500
Ca ×4 at 0.6667 0.3333 0.9812
Ca ×4 at 0.6667 0.3333 0.8686
Ni ×12 at 0.1673 0.3345 0.6776
Ni ×2 at 0.6667 0.3333 0.2500
Ni ×2 at 0.0000 0.0000 0.7500
Ni ×12 at 0.1643 0.3286 0.9222
Ni ×2 at 0.0000 0.0000 0.0000
B ×4 at 0.0000 0.0000 0.8719
B ×4 at 0.6667 0.3333 0.3734
Volume 310.9 Å³ per formula unit, formation energy -0.272 eV/atom

CaB2O10
Space group P2/c (No. 13), 26 atoms in the conventional cell
Cell: a = 13.935 Å, b = 4.191 Å, c = 11.193 Å, β = 108.22 °
Ca ×2 at 0.5000 0.1543 0.7500
B ×4 at 0.5918 0.7898 0.5696
O ×4 at 0.2300 0.6900 0.5323
O ×4 at 0.6392 0.9163 0.6904
O ×4 at 0.5831 0.7989 0.4540
O ×4 at 0.5552 0.6477 0.6613
O ×4 at 0.7697 0.6778 0.0750
Volume 310.4 Å³ per formula unit, formation energy -1.273 eV/atom

CaB2O10
Space group P-1 (No. 2), 26 atoms in the conventional cell
Cell: a = 5.650 Å, b = 7.572 Å, c = 8.418 Å, α = 89.06 °, β = 70.66 °, γ = 90.00 °
Ca ×2 at 0.9242 0.7500 0.0000
B ×2 at 0.2960 0.5492 0.1291
B ×2 at 0.4233 0.9507 0.8710
O ×2 at 0.2993 0.5514 0.9526
O ×2 at 0.2526 0.9485 0.0475
O ×2 at 0.0700 0.6268 0.2287
O ×2 at 0.2955 0.8730 0.7715
O ×2 at 0.1178 0.4255 0.2334
O ×2 at 0.3479 0.0743 0.7667
O ×2 at 0.5361 0.5874 0.1446
O ×2 at 0.6788 0.9126 0.8554
O ×2 at 0.0036 0.0757 0.5206
O ×2 at 0.5269 0.4246 0.4794
Volume 169.9 Å³ per formula unit, formation energy -1.211 eV/atom

CaB6O15
Space group Pc (No. 7), 88 atoms in the conventional cell
Cell: a = 6.573 Å, b = 13.773 Å, c = 13.035 Å, β = 119.39 °
Ca ×2 at 0.5974 0.4939 0.2838
Ca ×2 at 0.4146 0.9931 0.2169
B ×2 at 0.2068 0.5133 0.8378
B ×2 at 0.8049 0.0141 0.6625
B ×2 at 0.5090 0.5544 0.0340
B ×2 at 0.5021 0.0547 0.4661
B ×2 at 0.1124 0.5234 0.9920
B ×2 at 0.8992 0.0240 0.5084
B ×2 at 0.9541 0.5300 0.1299
B ×2 at 0.0573 0.0296 0.3704
B ×2 at 0.7548 0.6936 0.0930
B ×2 at 0.2551 0.1936 0.4060
B ×2 at 0.4908 0.2421 0.2305
B ×2 at 0.5210 0.7421 0.2687
O ×2 at 0.1563 0.4877 0.2233
O ×2 at 0.8558 0.9868 0.2771
O ×2 at 0.4378 0.5143 0.9185
O ×2 at 0.5737 0.0162 0.5822
O ×2 at 0.0387 0.5141 0.8723
O ×2 at 0.9732 0.0151 0.6280
O ×2 at 0.3409 0.5319 0.0725
O ×2 at 0.6705 0.0316 0.4278
O ×2 at 0.5402 0.6581 0.0303
O ×2 at 0.4701 0.1585 0.4679
O ×2 at 0.7347 0.5106 0.1280
O ×2 at 0.2771 0.0098 0.3729
O ×2 at 0.9353 0.5241 0.0170
O ×2 at 0.0760 0.0244 0.4833
O ×2 at 0.9394 0.6348 0.1700
O ×2 at 0.0712 0.1342 0.3295
O ×2 at 0.8479 0.7821 0.0973
O ×2 at 0.1610 0.2819 0.4016
O ×2 at 0.5805 0.3143 0.3186
O ×2 at 0.4316 0.8164 0.1831
O ×2 at 0.5444 0.3277 0.1894
O ×2 at 0.4645 0.8253 0.3122
O ×2 at 0.4133 0.1560 0.2052
O ×2 at 0.6037 0.6566 0.2907
O ×2 at 0.8102 0.6719 0.5632
O ×2 at 0.0185 0.1987 0.9386
O ×2 at 0.2364 0.6879 0.4308
O ×2 at 0.7111 0.1803 0.0704
O ×2 at 0.8710 0.2442 0.1056
O ×2 at 0.1352 0.7684 0.3927
Volume 257.0 Å³ per formula unit, formation energy -1.899 eV/atom